Relaxed crystal structure (computed, from a machine-learned potential, ±0.05 eV/atom)

W2FePb
Space group F-43m (No. 216), 16 atoms in the conventional cell
Cell: a = 6.377 Å
Fe ×4 at 0.7500 0.7500 0.7500
Pb ×4 at 0.0000 0.5000 0.5000
W ×4 at 0.7500 0.7500 0.2500
W ×4 at 0.5000 0.5000 0.5000
Volume 64.8 Å³ per formula unit, formation energy 0.757 eV/atom
Same arrangement of atoms: MnNi2Sb, Li2MgAg, Li2PdSn, TaCoSn2


Relaxed crystal structures (±0.03 eV/atom)

### MgMo2W2Te2Se4S2
Space group P1 (No. 1), 13 atoms in the conventional cell
Cell: a = 3.296 Å, b = 3.296 Å, c = 37.987 Å, α = 90.95 °, β = 90.73 °, γ = 119.98 °
Mg ×1; neighbours 2 Se at 2.88 Å
Te ×1; neighbours 3 Mo at 2.68 Å, 6 Te at 3.30 Å
Te ×1; neighbours 3 Mo at 2.68 Å, 6 Te at 3.30 Å
Mo ×1; neighbours 6 Te at 2.68 Å, 6 Mo at 3.30 Å
Mo ×1; neighbours 6 S at 2.43 Å
W ×1; neighbours 6 Se at 2.53 Å
W ×1; neighbours 6 Se at 2.53 Å
Se ×1; neighbours 3 W at 2.53 Å
Se ×1; neighbours 3 W at 2.53 Å
Se ×1; neighbours 3 W at 2.53 Å, 1 Mg at 2.88 Å
Se ×1; neighbours 3 W at 2.53 Å, 1 Mg at 2.88 Å
S ×1; neighbours 3 Mo at 2.43 Å
S ×1; neighbours 3 Mo at 2.43 Å
Volume 357.4 Å³ per formula unit, formation energy -0.515 eV/atom

### NaSn2Cl5
Space group Pnnm (No. 58), 32 atoms in the conventional cell
Cell: a = 8.121 Å, b = 11.821 Å, c = 8.635 Å
Na ×4; neighbours 6 Cl at 2.76–2.84 Å
Sn ×4; neighbours 5 Cl at 2.54–3.04 Å
Sn ×4; neighbours 6 Cl at 2.56–3.29 Å
Cl ×4; neighbours 2 Sn at 2.54–3.14 Å, 2 Na at 2.79 Å
Cl ×4; neighbours 4 Sn at 2.69–3.29 Å
Cl ×8; neighbours 2 Sn at 2.58–3.04 Å, 1 Na at 2.84 Å
Cl ×4; neighbours 1 Sn at 2.56 Å, 2 Na at 2.76 Å
Volume 207.2 Å³ per formula unit, formation energy -1.402 eV/atom